# Crystal structures (calculated, machine-learned potential, ±1.2 kcal/mol per atom)

### HgC2N2Se2
Space group P2_1/c (No. 14), 14 atoms in the conventional cell
Cell: a = 6.141 Å, b = 4.205 Å, c = 11.412 Å, β = 92.39 °
Hg ×2; neighbours 4 Se at 2.48–3.40 Å, 2 N at 2.80 Å
C ×4; neighbours 1 N at 1.16 Å, 1 Se at 1.83 Å
Se ×4; neighbours 1 C at 1.83 Å, 2 Hg at 2.48–3.40 Å
N ×4; neighbours 1 C at 1.16 Å, 1 Hg at 2.80 Å
Volume 147.2 Å³ per formula unit, formation energy 61 kcal/mol

### ZnHgC4N4Se4
Space group I-4 (No. 82), 28 atoms in the conventional cell
Cell: a = 11.237 Å, c = 4.636 Å
Zn ×2; neighbours 4 N at 1.96 Å
Hg ×2; neighbours 4 Se at 2.66 Å
C ×8; neighbours 1 N at 1.16 Å, 1 Se at 1.81 Å
Se ×8; neighbours 1 C at 1.81 Å, 1 Hg at 2.66 Å
N ×8; neighbours 1 C at 1.16 Å, 1 Zn at 1.96 Å
Volume 292.7 Å³ per formula unit, formation energy 61 kcal/mol

### HgC2O4
Space group P2_1/c (No. 14), 14 atoms in the conventional cell
Cell: a = 5.012 Å, b = 5.212 Å, c = 6.351 Å, β = 108.23 °
Hg ×2; neighbours 8 O at 2.07–2.78 Å
C ×4; neighbours 2 O at 1.23–1.28 Å, 1 C at 1.55 Å
O ×4; neighbours 1 C at 1.23 Å, 2 Hg at 2.77 Å
O ×4; neighbours 1 C at 1.28 Å, 2 Hg at 2.07–2.73 Å
Volume 78.8 Å³ per formula unit, formation energy -166 kcal/mol

### HoC2
Space group I4/mmm (No. 139), 6 atoms in the conventional cell
Cell: a = 3.620 Å, c = 6.139 Å
Ho ×2; neighbours 10 C at 2.42–2.64 Å, 12 Ho at 3.62–4.00 Å
C ×4; neighbours 1 C at 1.30 Å, 5 Ho at 2.42–2.64 Å
Volume 40.2 Å³ per formula unit, formation energy -25 kcal/mol